Crystal structures (computed, ±0.03 eV/atom)

### Li2AlVO4
Space group P2_1/c (No. 14), 32 atoms in the conventional cell
Cell: a = 4.889 Å, b = 10.916 Å, c = 8.008 Å, β = 126.98 °
Li ×4; neighbours 4 O at 1.93–1.99 Å
Li ×4; neighbours 4 O at 1.93–2.06 Å
Al ×4; neighbours 4 O at 1.75–1.77 Å
V ×4; neighbours 4 O at 1.89–1.94 Å
O ×4; neighbours 1 Al at 1.77 Å, 1 V at 1.94 Å, 2 Li at 1.98–2.01 Å
O ×4; neighbours 1 Al at 1.76 Å, 1 V at 1.89 Å, 2 Li at 1.96–1.99 Å
O ×4; neighbours 1 Al at 1.75 Å, 1 V at 1.89 Å, 2 Li at 1.94–2.06 Å
O ×4; neighbours 1 Al at 1.77 Å, 1 V at 1.89 Å, 2 Li at 1.93 Å
Volume 85.4 Å³ per formula unit, formation energy -2.687 eV/atom

### LiAlVO4
Space group P6_222 (No. 180), 21 atoms in the conventional cell
Cell: a = 5.392 Å, c = 11.979 Å
Li ×3; neighbours 4 O at 2.02 Å
Al ×3; neighbours 4 O at 1.75 Å
V ×3; neighbours 4 O at 1.78 Å
O ×12; neighbours 1 Al at 1.75 Å, 1 V at 1.78 Å, 1 Li at 2.02 Å
Volume 100.6 Å³ per formula unit, formation energy -2.710 eV/atom

### Li3Al2VO6
Space group C2/m (No. 12), 24 atoms in the conventional cell
Cell: a = 4.941 Å, b = 8.510 Å, c = 5.009 Å, β = 109.44 °
Li ×2; neighbours 6 O at 2.05–2.13 Å
Li ×4; neighbours 6 O at 2.05–2.15 Å
Al ×4; neighbours 6 O at 1.91 Å
V ×2; neighbours 6 O at 1.99–2.02 Å
O ×4; neighbours 2 Al at 1.91 Å, 1 V at 2.02 Å, 3 Li at 2.05–2.14 Å
O ×8; neighbours 2 Al at 1.92 Å, 1 V at 1.99 Å, 3 Li at 2.05–2.15 Å
Volume 99.3 Å³ per formula unit, formation energy -2.895 eV/atom

### Li2AlVO4
Space group C222_1 (No. 20), 32 atoms in the conventional cell
Cell: a = 7.374 Å, b = 7.558 Å, c = 6.317 Å
Li ×4; neighbours 4 O at 1.95–2.04 Å
Li ×4; neighbours 4 O at 1.92–2.02 Å
Al ×4; neighbours 4 O at 1.76 Å
V ×4; neighbours 4 O at 1.88–1.91 Å
O ×8; neighbours 1 Al at 1.76 Å, 1 V at 1.91 Å, 2 Li at 1.95–2.02 Å
O ×8; neighbours 1 Al at 1.77 Å, 1 V at 1.88 Å, 2 Li at 1.92–2.04 Å
Volume 88.0 Å³ per formula unit, formation energy -2.685 eV/atom

### Li3Al2VO6
Space group P2_1/c (No. 14), 48 atoms in the conventional cell
Cell: a = 5.784 Å, b = 10.021 Å, c = 9.807 Å, β = 125.15 °
Li ×4; neighbours 5 O at 1.91–2.13 Å
Li ×4; neighbours 5 O at 1.87–2.13 Å
Li ×4; neighbours 5 O at 1.91–2.19 Å
Al ×4; neighbours 5 O at 1.72–1.97 Å
Al ×4; neighbours 5 O at 1.78–1.92 Å
V ×4; neighbours 5 O at 1.87–2.07 Å
O ×4; neighbours 2 Al at 1.80–1.97 Å, 2 Li at 2.02–2.06 Å, 1 V at 2.07 Å
O ×4; neighbours 2 Al at 1.84–1.91 Å, 1 V at 1.91 Å, 2 Li at 2.12–2.19 Å
O ×4; neighbours 1 Al at 1.72 Å, 4 Li at 1.87–1.92 Å
O ×4; neighbours 1 Al at 1.78 Å, 1 V at 1.87 Å, 3 Li at 2.04–2.13 Å
O ×4; neighbours 2 Al at 1.79–1.96 Å, 2 Li at 2.01–2.16 Å, 1 V at 2.06 Å
O ×4; neighbours 2 Al at 1.84–1.92 Å, 1 V at 1.92 Å, 2 Li at 2.10–2.13 Å
Volume 116.2 Å³ per formula unit, formation energy -2.809 eV/atom

### LiAl2V4O8
Space group Imm2 (No. 44), 30 atoms in the conventional cell
Cell: a = 5.901 Å, b = 5.930 Å, c = 8.101 Å
Li ×2; neighbours 4 O at 1.78–1.82 Å
Al ×4; neighbours 6 O at 1.86–2.00 Å
V ×4; neighbours 6 O at 1.95–2.14 Å, 3 V at 2.38–2.55 Å
V ×4; neighbours 6 O at 2.00–2.45 Å, 3 V at 2.37 Å
O ×4; neighbours 1 Al at 1.87 Å, 3 V at 1.95–2.00 Å
O ×4; neighbours 3 V at 1.96–2.06 Å, 2 Al at 2.00 Å
O ×4; neighbours 1 Li at 1.82 Å, 2 Al at 1.99 Å, 3 V at 2.14–2.40 Å
O ×4; neighbours 1 Li at 1.78 Å, 1 Al at 1.86 Å, 3 V at 2.12–2.45 Å
Volume 141.7 Å³ per formula unit, formation energy -2.229 eV/atom

### LiAlVO4
Space group P1 (No. 1), 21 atoms in the conventional cell
Cell: a = 5.087 Å, b = 5.698 Å, c = 7.523 Å, α = 101.38 °, β = 107.93 °, γ = 92.14 °
Li ×1; neighbours 6 O at 2.04–2.24 Å
Li ×1; neighbours 6 O at 1.97–2.27 Å
Li ×1; neighbours 6 O at 1.99–2.26 Å
Al ×1; neighbours 6 O at 1.88–1.96 Å
Al ×1; neighbours 6 O at 1.85–1.96 Å
Al ×1; neighbours 6 O at 1.87–1.93 Å
V ×1; neighbours 6 O at 1.79–2.07 Å, 2 V at 2.80–2.84 Å
V ×1; neighbours 6 O at 1.79–2.04 Å, 1 V at 2.84 Å
V ×1; neighbours 6 O at 1.81–2.03 Å, 1 V at 2.80 Å
O ×1; neighbours 2 V at 1.79–2.04 Å, 1 Al at 1.92 Å, 1 Li at 2.27 Å
O ×1; neighbours 2 Al at 1.89 Å, 1 V at 1.94 Å, 2 Li at 2.10–2.24 Å
O ×1; neighbours 2 V at 1.89–2.02 Å, 1 Al at 1.90 Å, 1 Li at 1.99 Å
O ×1; neighbours 2 Al at 1.89–1.95 Å, 1 V at 1.97 Å, 2 Li at 2.05–2.12 Å
O ×1; neighbours 2 V at 1.85–1.98 Å, 1 Al at 1.89 Å, 1 Li at 2.19 Å
O ×1; neighbours 2 Al at 1.85–1.91 Å, 1 V at 2.03 Å, 2 Li at 2.05–2.13 Å
O ×1; neighbours 1 V at 1.90 Å, 2 Al at 1.92 Å, 2 Li at 2.17–2.26 Å
O ×1; neighbours 2 V at 1.79–2.03 Å, 1 Al at 1.96 Å, 1 Li at 2.12 Å
O ×1; neighbours 2 Al at 1.86–1.88 Å, 1 V at 1.90 Å, 1 Li at 1.97 Å
O ×1; neighbours 1 Al at 1.90 Å, 2 V at 1.91–2.03 Å, 2 Li at 2.08–2.20 Å
O ×1; neighbours 2 Al at 1.87–1.96 Å, 1 V at 1.96 Å, 2 Li at 2.04–2.26 Å
O ×1; neighbours 2 V at 1.81–2.07 Å, 1 Al at 1.90 Å, 1 Li at 2.25 Å
Volume 67.4 Å³ per formula unit, formation energy -2.748 eV/atom

### Li2AlVO4
Space group Pc (No. 7), 16 atoms in the conventional cell
Cell: a = 4.796 Å, b = 5.484 Å, c = 7.973 Å, β = 126.83 °
Li ×2; neighbours 4 O at 1.93–2.02 Å
Li ×2; neighbours 4 O at 1.96–2.00 Å
Al ×2; neighbours 4 O at 1.76 Å
V ×2; neighbours 4 O at 1.88–1.94 Å
O ×2; neighbours 1 Al at 1.77 Å, 1 V at 1.89 Å, 2 Li at 1.97–2.00 Å
O ×2; neighbours 1 Al at 1.76 Å, 1 V at 1.89 Å, 2 Li at 1.97 Å
O ×2; neighbours 1 Al at 1.77 Å, 1 V at 1.88 Å, 2 Li at 1.93–1.96 Å
O ×2; neighbours 1 Al at 1.77 Å, 1 V at 1.94 Å, 2 Li at 2.00 Å
Volume 83.9 Å³ per formula unit, formation energy -2.696 eV/atom